# Crystal structures (calculated, from a machine-learned potential, ±0.05 eV/atom)

### LiGe3SbTe5
Space group R3m (No. 160), 30 atoms in the conventional cell
Cell: a = 4.192 Å, c = 52.669 Å
Li ×3 at 0.0000 0.0000 0.1022; neighbours 6 Te at 2.91–3.02 Å
Ge ×3 at 0.0000 0.0000 0.2976; neighbours 3 Te at 2.84 Å
Ge ×3 at 0.6667 0.3333 0.2311; neighbours 3 Te at 2.84 Å
Ge ×3 at 0.3333 0.6667 0.1651; neighbours 3 Te at 2.85 Å
Sb ×3 at 0.6667 0.3333 0.0359; neighbours 6 Te at 3.02–3.06 Å
Te ×3 at 0.0000 0.0000 0.0017; neighbours 3 Sb at 3.02 Å
Te ×3 at 0.3333 0.6667 0.2692; neighbours 3 Ge at 2.84 Å
Te ×3 at 0.0000 0.0000 0.2030; neighbours 3 Ge at 2.84 Å
Te ×3 at 0.6667 0.3333 0.1366; neighbours 3 Ge at 2.85 Å, 3 Li at 3.02 Å
Te ×3 at 0.3333 0.6667 0.0716; neighbours 3 Li at 2.91 Å, 3 Sb at 3.06 Å
Volume 267.2 Å³ per formula unit, formation energy -0.228 eV/atom

### Li2Sm2Ge3
Space group Cmcm (No. 63), 28 atoms in the conventional cell
Cell: a = 4.343 Å, b = 18.439 Å, c = 6.826 Å
Li ×8 at 0.0000 0.6909 0.4384; neighbours 4 Ge at 2.53–2.68 Å, 3 Li at 2.57–3.19 Å, 5 Sm at 3.07–3.60 Å
Sm ×4 at 0.0000 0.9480 0.7500; neighbours 9 Ge at 3.07–3.27 Å, 4 Li at 3.60 Å, 7 Sm at 3.87–4.34 Å
Sm ×4 at 0.5000 0.6580 0.7500; neighbours 8 Ge at 3.07–3.60 Å, 6 Li at 3.07–3.10 Å, 5 Sm at 3.87–4.34 Å
Ge ×8 at 0.0000 0.5623 0.9334; neighbours 2 Ge at 2.47–2.50 Å, 1 Li at 2.53 Å, 6 Sm at 3.07–3.27 Å
Ge ×4 at 0.0000 0.7798 0.7500; neighbours 6 Li at 2.58–2.68 Å, 5 Sm at 3.10–3.60 Å
Volume 136.6 Å³ per formula unit, formation energy -0.765 eV/atom